Reactions of WO3 with oxides of the alkali metals (calculated, machine-learned potential, ±16 kJ/mol)

element  reaction                reaction energy per formula unit formed (kJ/mol)
Li       2 Li2O + WO3 -> Li4WO5  -266
Na       2 Na2O + WO3 -> Na4WO5  -421
K        2 K2O + WO3 -> K4WO5    -486
Rb       2 Rb2O + WO3 -> Rb4WO5  -506

---

Reactions of SeO2 with oxides of the lanthanides (±10 kcal/mol)

element,reaction,reaction energy per formula unit formed (kcal/mol)
La,La2O3 + 3 SeO2 → La2Se3O9,-100
Ce,Ce2O3 + 3 SeO2 → Ce2Se3O9,-91
Pr,Pr2O3 + 3 SeO2 → Pr2Se3O9,-87
Nd,Nd2O3 + 3 SeO2 → Nd2Se3O9,-84
Sm,Sm2O3 + 3 SeO2 → Sm2Se3O9,-80
Ho,Ho2O3 + 3 SeO2 → Ho2Se3O9,-73
Er,Er2O3 + 3 SeO2 → Er2Se3O9,-73

---

Reactions of Li2O with oxides of group 5 (±8 kJ/mol)

| element | reaction | energy per formula unit of product (kJ/mol) |
| --- | --- | --- |
| V | V2O5 + Li2O ⟶ 2 LiVO3 | -88 |
| Nb | Nb2O5 + Li2O ⟶ 2 LiNbO3 | -83 |
| Ta | Ta2O5 + Li2O ⟶ 2 LiTaO3 | -89 |

---

Reactions of solids, 0 K

2 TiO2 + 3 ZnO → Zn3Ti2O7   13 ± 5 kcal/mol
SrO + CeO2 → SrCeO3   1 ± 1.9 kcal/mol
V2O5 + 2 TeO2 → V2Te2O9   -5 ± 9 kcal/mol
2 Ta2O5 + 5 CaO → Ca5Ta4O15   -75 ± 9 kcal/mol

---

Relaxed crystal structures (±0.03 eV/atom)

BiSi2O6
Space group C2 (No. 5), 36 atoms in the conventional cell
Cell: a = 9.877 Å, b = 9.406 Å, c = 5.369 Å, β = 109.42 °
Si ×4; neighbours 4 O at 1.58–1.66 Å
Si ×4; neighbours 4 O at 1.62–1.65 Å
Bi ×2; neighbours 6 O at 2.09–2.56 Å
Bi ×2; neighbours 6 O at 2.05–2.18 Å
O ×4; neighbours 2 Si at 1.62–1.63 Å
O ×4; neighbours 2 Si at 1.62 Å
O ×4; neighbours 1 Si at 1.58 Å, 1 Bi at 2.09 Å
O ×4; neighbours 1 Si at 1.63 Å, 1 Bi at 2.06 Å
O ×4; neighbours 1 Si at 1.65 Å, 2 Bi at 2.18–2.36 Å
O ×4; neighbours 1 Si at 1.66 Å, 2 Bi at 2.05–2.56 Å
Volume 117.6 Å³ per formula unit, formation energy -2.316 eV/atom

---

KMg3O4
Space group Pm-3m (No. 221), 8 atoms in the conventional cell
Cell: a = 4.471 Å
K ×1; neighbours 6 O at 2.24 Å
Mg ×3; neighbours 6 O at 2.24 Å
O ×3; neighbours 2 K at 2.24 Å, 4 Mg at 2.24 Å
O ×1; neighbours 6 Mg at 2.24 Å
Volume 89.4 Å³ per formula unit, formation energy -2.032 eV/atom

---

Reactions of Ga2O3 with oxides of group 3 (±0.08 eV)

element  reaction                   reaction energy per formula unit formed (eV)  change in volume (%)
Sc       Sc2O3 + Ga2O3 -> 2 ScGaO3  -0.01                                         -2.9
Y        Y2O3 + Ga2O3 -> 2 YGaO3    -0.06                                         -3.4
La       La2O3 + Ga2O3 -> 2 LaGaO3  -0.48                                         -12.4